Relaxed crystal structures (calculated, ±1.5 kcal/mol per atom)

### CoFe3Bi4As4O24
Space group P1 (No. 1), 36 atoms in the conventional cell
Cell: a = 7.237 Å, b = 7.666 Å, c = 9.294 Å, α = 105.73 °, β = 95.57 °, γ = 107.12 °
Fe ×1 at 0.2447 0.2458 0.9955
Fe ×1 at 0.7600 0.7587 0.0066
Fe ×1 at 0.5002 0.9993 0.9999
Co ×1 at 0.0032 0.5031 0.0010
Bi ×1 at 0.1847 0.5067 0.4069
Bi ×1 at 0.7033 0.9986 0.3988
Bi ×1 at 0.8002 0.4956 0.5965
Bi ×1 at 0.3041 1.0000 0.5986
As ×1 at 0.2017 0.0005 0.2207
As ×1 at 0.6966 0.4855 0.2114
As ×1 at 0.8041 0.0064 0.7837
As ×1 at 0.3034 0.5134 0.7869
O ×1 at 0.6675 0.6796 0.1723
O ×1 at 0.1862 0.2030 0.1846
O ×1 at 0.3326 0.3181 0.8239
O ×1 at 0.8229 0.8079 0.8231
O ×1 at 0.4260 0.9851 0.2003
O ×1 at 0.9280 0.4825 0.1974
O ×1 at 0.5777 0.0176 0.8010
O ×1 at 0.0750 0.5205 0.8037
O ×1 at 0.7753 0.5092 0.9247
O ×1 at 0.2478 0.0158 0.9158
O ×1 at 0.2310 0.4957 0.0773
O ×1 at 0.7523 0.9870 0.0886
O ×1 at 0.9634 0.2061 0.9151
O ×1 at 0.4639 0.7143 0.9161
O ×1 at 0.0413 0.8011 0.0897
O ×1 at 0.5397 0.2853 0.0792
O ×1 at 0.5736 0.1723 0.5397
O ×1 at 0.0631 0.6865 0.5452
O ×1 at 0.4070 0.7939 0.4462
O ×1 at 0.9230 0.3061 0.4514
O ×1 at 0.8633 0.9861 0.6126
O ×1 at 0.3577 0.4954 0.6134
O ×1 at 0.1391 0.0175 0.3906
O ×1 at 0.6364 0.4998 0.3818
Volume 465.5 Å³ per formula unit, formation energy -1061 kcal/mol

### UFe3Al9
Space group C2/m (No. 12), 26 atoms in the conventional cell
Cell: a = 5.024 Å, b = 12.450 Å, c = 6.681 Å, β = 111.40 °
U ×2 at 0.5000 0.5000 0.0000
Al ×8 at 0.5968 0.8893 0.2123
Al ×8 at 0.3207 0.6770 0.6618
Al ×2 at 0.5000 0.5000 0.5000
Fe ×2 at 0.0000 0.5000 0.5000
Fe ×4 at 0.7500 0.7500 0.0000
Volume 194.5 Å³ per formula unit, formation energy -90 kcal/mol